Mixtures of solids and their lowest-energy products at 0 K (calculated, from a machine-learned potential)

GaBr3 + SnBr4: no products of lower energy found
3 OsTe2 + 4 Er ⟶ 3 Os + 2 Er2Te3   -345 ± 11 kcal/mol

Pm2Se3 + Ga: no products of lower energy found
PtF4 + Ce -> Pt + CeF4   -13.47 ± 0.12 eV
7 Tb2Te3 + 14 Lu -> Lu11Te4 + 3 LuTe + 14 TbTe   -5.92 ± 1.5 eV
PtS + Ir: no products of lower energy found
AuBr3 + Rh -> Au + RhBr3   -1.67 ± 0.1 eV
AsBr3 + AlBr3: no products of lower energy found
3 GeSe2 + 4 Ga -> 3 Ge + 2 Ga2Se3   -4.51 ± 0.5 eV
Ge3N4 + 4 Ga -> 3 Ge + 4 GaN   -4.29 ± 0.9 eV
4 UF6 + 3 SnF2 -> 3 SnF4 + 2 U2F9   -8.71 ± 0.3 eV
AlI3 + SrI2: no products of lower energy found

CF4 + Xe: no products of lower energy found
3 V2O5 + 10 Tb -> 6 V + 5 Tb2O3   -47.55 ± 0.6 eV
CaI2 + SbI3: no products of lower energy found
RuCl3 + CaCl2: no products of lower energy found
LaCl3 + Nd: no products of lower energy found
PCl3 + SbCl5 -> PCl5 + SbCl3   -0.42 ± 0.07 eV
5 CuTe + 5 Sn -> Cu3Sn + Cu2Te + 4 SnTe   -1.80 ± 0.6 eV
PbCl2 + ReCl4: no products of lower energy found

PaCl5 + MoCl6: no products of lower energy found
SnI2 + PbI2: no products of lower energy found
SiSe2 + Li2Se: no products of lower energy found

EuBr2 + PdBr2: no products of lower energy found
Tb2Te3 + Os: no products of lower energy found
Ta2O5 + Zn: no products of lower energy found

2 MnF4 + 2 Pu ⟶ Mn + MnF2 + 2 PuF3
Formation energies (eV): MnF4 -11.49; Pu 0.00; Mn 0.00; MnF2 -8.97; PuF3 -16.44.
ΔE = 1×(0.00) + 1×(-8.97) + 2×(-16.44) − 2×(-11.49) − 2×(0.00) = -18.87 ± 0.2 eV

HCl + AcCl3: no products of lower energy found

LaF3 + CeF4: no products of lower energy found